Relaxed crystal structure (calculated, machine-learned potential, ±0.7 kcal/mol per atom)

### Li3NiLaO4
Space group P-1 (No. 2), 36 atoms in the conventional cell
Cell: a = 5.810 Å, b = 7.340 Å, c = 9.707 Å, α = 84.79 °, β = 77.02 °, γ = 79.83 °
Li ×2 at 0.9686 0.8020 0.1261; neighbours 4 O at 1.93–2.03 Å
Li ×2 at 0.3176 0.0604 0.0982; neighbours 4 O at 1.94–2.05 Å
Li ×2 at 0.0393 0.4486 0.1274; neighbours 4 O at 1.95–2.00 Å
Li ×2 at 0.9700 0.0545 0.3761; neighbours 4 O at 1.93–2.05 Å
Li ×2 at 0.6734 0.4341 0.4018; neighbours 4 O at 1.93–1.99 Å
Li ×2 at 0.3234 0.3130 0.3462; neighbours 4 O at 1.92–2.03 Å
La ×2 at 0.5131 0.6284 0.1233; neighbours 8 O at 2.48–2.64 Å
La ×2 at 0.5029 0.8755 0.3769; neighbours 8 O at 2.51–2.59 Å
Ni ×2 at 0.6877 0.1861 0.1498; neighbours 4 O at 1.91–2.01 Å
Ni ×2 at 0.0357 0.6906 0.3780; neighbours 4 O at 1.90–2.01 Å
O ×2 at 0.8294 0.3639 0.0169; neighbours 1 Ni at 1.91 Å, 3 Li at 1.96–2.00 Å, 2 La at 2.54–2.64 Å
O ×2 at 0.6553 0.9337 0.1123; neighbours 3 Li at 1.93–2.05 Å, 1 Ni at 1.97 Å, 2 La at 2.51–2.54 Å
O ×2 at 0.8201 0.6147 0.2706; neighbours 3 Li at 1.93–2.03 Å, 1 Ni at 1.98 Å, 2 La at 2.51–2.53 Å
O ×2 at 0.3580 0.3171 0.1368; neighbours 3 Li at 1.95–2.02 Å, 1 Ni at 2.01 Å, 2 La at 2.48–2.58 Å
O ×2 at 0.6569 0.1778 0.3562; neighbours 3 Li at 1.93–2.03 Å, 1 Ni at 1.97 Å, 2 La at 2.51–2.57 Å
O ×2 at 0.1798 0.8790 0.2362; neighbours 3 Li at 1.94–2.00 Å, 1 Ni at 2.01 Å, 2 La at 2.55 Å
O ×2 at 0.8217 0.8597 0.5158; neighbours 3 Li at 1.92–2.05 Å, 1 Ni at 1.97 Å, 2 La at 2.51–2.57 Å
O ×2 at 0.3453 0.5639 0.3929; neighbours 1 Ni at 1.90 Å, 3 Li at 1.97–1.99 Å, 2 La at 2.59–2.61 Å
Volume 99.1 Å³ per formula unit, formation energy -469 kcal/mol


Relaxed crystal structures (±0.05 eV/atom)

### Sc3Mn2Ga6
Space group Pnma (No. 62), 44 atoms in the conventional cell
Cell: a = 8.014 Å, b = 8.517 Å, c = 10.656 Å
Sc ×8 at 0.0623 0.9438 0.6396
Sc ×4 at 0.4548 0.7500 0.5643
Mn ×4 at 0.8598 0.7500 0.2350
Mn ×4 at 0.8113 0.7500 0.4846
Ga ×8 at 0.2041 0.4958 0.9147
Ga ×8 at 0.3840 0.4182 0.6516
Ga ×4 at 0.5975 0.7500 0.0831
Ga ×4 at 0.2770 0.7500 0.7820
Volume 181.9 Å³ per formula unit, formation energy -0.521 eV/atom

---

### CH6F4N3Sb
Space group P2_12_12_1 (No. 19), 60 atoms in the conventional cell
Cell: a = 5.018 Å, b = 10.464 Å, c = 11.892 Å
Sb ×4 at 0.4111 0.6192 0.0724
H ×4 at 0.6603 0.1112 0.0598
H ×4 at 0.5706 0.2729 0.0631
H ×4 at 0.3875 0.9657 0.1531
H ×4 at 0.1260 0.0205 0.2346
H ×4 at 0.0590 0.2380 0.2602
H ×4 at 0.2323 0.3430 0.1748
C ×4 at 0.3434 0.1571 0.1591
N ×4 at 0.5411 0.1816 0.0887
N ×4 at 0.3026 0.0381 0.1966
N ×4 at 0.1921 0.2519 0.1971
F ×4 at 0.1651 0.6020 0.9488
F ×4 at 0.1551 0.7671 0.1131
F ×4 at 0.1636 0.5294 0.1724
F ×4 at 0.4874 0.4338 0.0280
Volume 156.1 Å³ per formula unit, formation energy -1.063 eV/atom

---

### Sr3DyMn2O8
Space group Amm2 (No. 38), 28 atoms in the conventional cell
Cell: a = 5.394 Å, b = 5.392 Å, c = 12.149 Å
Sr ×2 at 0.5000 0.0000 0.3547
Sr ×2 at 0.5000 0.5000 0.1423
Sr ×2 at 0.0000 0.0000 0.1454
Dy ×2 at 0.0000 0.5000 0.3645
Mn ×2 at 0.0000 0.0000 0.4998
Mn ×2 at 0.5000 0.5000 0.4998
O ×8 at 0.7582 0.7433 0.4946
O ×2 at 0.5000 0.0000 0.1564
O ×2 at 0.0000 0.5000 0.1776
O ×2 at 0.0000 0.0000 0.3413
O ×2 at 0.5000 0.5000 0.3393
Volume 176.7 Å³ per formula unit, formation energy -2.902 eV/atom

---

### MnCuIn
Space group Amm2 (No. 38), 24 atoms in the conventional cell
Cell: a = 8.032 Å, b = 5.207 Å, c = 9.326 Å
Mn ×2 at 0.5000 0.0000 0.1684
Mn ×4 at 0.0000 0.2507 0.0854
Mn ×2 at 0.0000 0.5000 0.3321
In ×4 at 0.6881 0.5000 0.1649
In ×4 at 0.8058 0.0000 0.3401
Cu ×4 at 0.7455 0.5000 0.4951
Cu ×4 at 0.5000 0.2457 0.4147
Volume 48.8 Å³ per formula unit, formation energy 0.070 eV/atom